Crystal structures (computed, from a machine-learned potential, ±1.2 kcal/mol per atom)

### HfFe2Al
Space group Fm-3m (No. 225), 16 atoms in the conventional cell
Cell: a = 6.029 Å
Hf ×4 at 0.0000 0.5000 0.5000
Al ×4 at 0.5000 0.0000 0.0000
Fe ×8 at 0.2500 0.7500 0.2500
Volume 54.8 Å³ per formula unit, formation energy -29 kcal/mol
Same arrangement of atoms: LuPd2Zn, LiHoAu2

### K2H5B5O11
Space group Pna2_1 (No. 33), 92 atoms in the conventional cell
Cell: a = 12.396 Å, b = 6.625 Å, c = 11.452 Å
K ×4 at 0.0440 0.8604 1.0000
K ×4 at 0.2406 0.4976 0.1895
B ×4 at 0.2918 0.0029 0.0281
B ×4 at 0.1600 0.8356 0.4363
B ×4 at 0.0178 0.6064 0.5115
B ×4 at 0.2233 0.9519 0.2405
B ×4 at 0.2774 0.6878 0.8989
H ×4 at 0.3587 0.8443 0.5012
H ×4 at 0.4316 0.8026 0.1754
H ×4 at 0.4852 0.7271 0.2919
H ×4 at 0.4194 0.2041 0.2554
H ×4 at 0.4748 0.4085 0.2374
O ×4 at 0.4083 0.9724 0.0536
O ×4 at 0.2289 0.9155 0.1246
O ×4 at 0.1771 0.8114 0.3102
O ×4 at 0.0452 0.7812 0.4570
O ×4 at 0.2313 0.7139 0.5074
O ×4 at 0.2607 0.8845 0.9236
O ×4 at 0.3273 0.5514 0.9686
O ×4 at 0.4113 0.9492 0.5217
O ×4 at 0.2383 0.6305 0.7885
O ×4 at 0.4412 0.6856 0.2261
O ×4 at 0.0120 0.7719 0.7640
Volume 235.1 Å³ per formula unit, formation energy -1166 kcal/mol

### Li9Co5Mn2O16
Space group P1 (No. 1), 32 atoms in the conventional cell
Cell: a = 2.816 Å, b = 5.048 Å, c = 18.825 Å, α = 83.66 °, β = 89.94 °, γ = 89.97 °
Li ×1 at 0.5001 0.4883 0.9932
Li ×1 at 0.0011 0.3599 0.8674
Li ×1 at 0.5021 0.2353 0.7447
Li ×1 at 0.0024 0.1175 0.6225
Li ×1 at 0.4882 0.0141 0.4993
Li ×1 at 0.9989 0.6135 0.1277
Li ×1 at 0.4981 0.7914 0.2607
Li ×1 at 0.9989 0.8890 0.3747
Li ×1 at 0.5014 0.3914 0.3835
Mn ×1 at 0.0001 0.9823 0.9941
Mn ×1 at 0.4991 0.1289 0.1252
Co ×1 at 0.5010 0.8470 0.8700
Co ×1 at 0.0019 0.7391 0.7480
Co ×1 at 0.5028 0.6234 0.6266
Co ×1 at 0.0068 0.5082 0.5021
Co ×1 at 0.9980 0.3017 0.2653
O ×1 at 0.4998 0.8407 0.0571
O ×1 at 0.0007 0.6713 0.9272
O ×1 at 0.5016 0.5796 0.8070
O ×1 at 0.0030 0.4626 0.6865
O ×1 at 0.5086 0.3526 0.5643
O ×1 at 0.9989 0.9476 0.1756
O ×1 at 0.4977 0.0878 0.3134
O ×1 at 0.9920 0.2338 0.4507
O ×1 at 0.5005 0.1361 0.9329
O ×1 at 0.0012 0.0123 0.8121
O ×1 at 0.5020 0.9002 0.6896
O ×1 at 0.0036 0.7821 0.5691
O ×1 at 0.4934 0.6826 0.4504
O ×1 at 0.9994 0.2992 0.0656
O ×1 at 0.4986 0.3948 0.1831
O ×1 at 0.9979 0.5856 0.3103
Volume 265.9 Å³ per formula unit, formation energy -1353 kcal/mol

### CeIr3B2
Space group P6/mmm (No. 191), 6 atoms in the conventional cell
Cell: a = 5.460 Å, c = 3.138 Å
Ce ×1 at 0.0000 0.0000 0.0000
B ×2 at 0.6667 0.3333 0.0000
Ir ×3 at 0.5000 0.5000 0.5000
Volume 81.0 Å³ per formula unit, formation energy -91 kcal/mol
Same arrangement of atoms: ErIr3B2, PrIr3B2, ErRh3B2, LaIr3B2


Crystal structures (±1.5 kcal/mol per atom)

Pu3Ga
Space group Pm-3m (No. 221), 4 atoms in the conventional cell
Cell: a = 4.554 Å
Pu ×3; neighbours 14 Pu at 3.22–4.55 Å, 4 Ga at 3.22 Å
Ga ×1; neighbours 12 Pu at 3.22 Å
Volume 94.4 Å³ per formula unit, formation energy -30 kcal/mol

V4Bi23
Space group P-1 (No. 2), 108 atoms in the conventional cell
Cell: a = 10.749 Å, b = 16.030 Å, c = 20.695 Å, α = 69.82 °, β = 76.37 °, γ = 77.57 °
V ×2; neighbours 1 V at 2.55 Å, 7 Bi at 2.76–3.06 Å
V ×2; neighbours 8 Bi at 2.79–3.15 Å
V ×2; neighbours 1 V at 2.72 Å, 8 Bi at 2.82–3.00 Å
V ×2; neighbours 1 V at 2.55 Å, 8 Bi at 2.79–3.20 Å
V ×2; neighbours 1 V at 2.61 Å, 8 Bi at 2.90–3.09 Å
V ×2; neighbours 1 V at 2.66 Å, 8 Bi at 2.82–3.34 Å
V ×2; neighbours 1 V at 2.66 Å, 8 Bi at 2.81–3.69 Å
V ×2; neighbours 9 Bi at 2.86–3.66 Å
Bi ×2; neighbours 6 Bi at 3.14–3.30 Å
Bi ×2; neighbours 2 V at 2.82–2.92 Å, 7 Bi at 3.23–3.56 Å
Bi ×2; neighbours 2 V at 2.76–3.05 Å, 6 Bi at 3.24–3.64 Å
Bi ×2; neighbours 1 V at 2.90 Å, 5 Bi at 3.14–3.44 Å
Bi ×2; neighbours 3 V at 2.80–2.95 Å, 6 Bi at 3.31–3.52 Å
Bi ×2; neighbours 1 V at 2.84 Å, 6 Bi at 3.11–3.64 Å
Bi ×2; neighbours 3 V at 2.89–3.20 Å, 7 Bi at 3.29–3.61 Å
Bi ×2; neighbours 1 V at 2.84 Å, 6 Bi at 3.14–3.64 Å
Bi ×2; neighbours 1 V at 3.00 Å, 8 Bi at 3.14–3.61 Å
Bi ×2; neighbours 6 Bi at 3.11–3.46 Å, 1 V at 3.15 Å
Bi ×2; neighbours 2 V at 2.79–3.02 Å, 6 Bi at 3.23–3.37 Å
Bi ×2; neighbours 1 V at 2.84 Å, 6 Bi at 3.06–3.61 Å
Bi ×2; neighbours 2 V at 2.94–2.96 Å, 6 Bi at 3.22–3.60 Å
Bi ×2; neighbours 2 V at 2.96–3.06 Å, 7 Bi at 3.21–3.57 Å
Bi ×2; neighbours 1 V at 2.92 Å, 5 Bi at 3.08–3.45 Å
Bi ×2; neighbours 2 V at 2.85–2.93 Å, 6 Bi at 3.26–3.64 Å
Bi ×2; neighbours 1 V at 2.94 Å, 7 Bi at 3.10–3.70 Å
Bi ×2; neighbours 1 V at 2.97 Å, 6 Bi at 3.14–3.64 Å
Bi ×2; neighbours 2 V at 2.79–2.85 Å, 6 Bi at 3.20–3.68 Å
Bi ×2; neighbours 7 Bi at 3.14–3.52 Å
Bi ×2; neighbours 1 V at 2.94 Å, 8 Bi at 3.18–3.62 Å
Bi ×2; neighbours 6 Bi at 3.08–3.67 Å
Bi ×2; neighbours 2 V at 2.91–3.05 Å, 8 Bi at 3.14–3.70 Å
Bi ×2; neighbours 1 V at 2.87 Å, 6 Bi at 3.19–3.53 Å
Bi ×2; neighbours 1 V at 2.95 Å, 4 Bi at 3.08–3.55 Å
Bi ×2; neighbours 1 V at 2.93 Å, 7 Bi at 3.14–3.67 Å
Bi ×2; neighbours 2 V at 2.91–2.96 Å, 5 Bi at 3.16–3.54 Å
Bi ×2; neighbours 5 Bi at 3.14–3.32 Å
Bi ×2; neighbours 1 V at 2.86 Å, 6 Bi at 3.14–3.57 Å
Bi ×2; neighbours 1 V at 2.83 Å, 6 Bi at 3.24–3.56 Å
Bi ×2; neighbours 1 V at 2.86 Å, 5 Bi at 3.24–3.39 Å
Bi ×2; neighbours 4 Bi at 3.06–3.23 Å
Bi ×2; neighbours 1 V at 2.88 Å, 6 Bi at 3.13–3.62 Å
Bi ×2; neighbours 5 Bi at 3.08–3.70 Å, 1 V at 3.10 Å
Bi ×2; neighbours 4 V at 2.95–3.69 Å, 5 Bi at 3.19–3.60 Å
Bi ×2; neighbours 2 V at 2.97–2.99 Å, 7 Bi at 3.22–3.70 Å
Bi ×2; neighbours 2 V at 2.89 Å, 9 Bi at 3.18–3.70 Å
Bi ×2; neighbours 6 Bi at 3.14–3.56 Å
Bi ×2; neighbours 3 V at 2.82–3.00 Å, 5 Bi at 3.16–3.70 Å
Bi ×2; neighbours 6 Bi at 3.08–3.68 Å
Bi ×2; neighbours 2 V at 2.86–2.92 Å, 6 Bi at 3.17–3.53 Å
Bi ×2; neighbours 1 V at 3.02 Å, 6 Bi at 3.23–3.56 Å
Bi ×2; neighbours 6 Bi at 3.10–3.68 Å, 1 V at 3.34 Å
Bi ×2; neighbours 3 V at 2.81–3.03 Å, 5 Bi at 3.21–3.55 Å
Bi ×2; neighbours 3 V at 2.90–3.05 Å, 7 Bi at 3.27–3.68 Å
Bi ×2; neighbours 6 Bi at 3.13–3.56 Å, 1 V at 3.66 Å
Volume 804.3 Å³ per formula unit, formation energy 96 kcal/mol